# Crystal structure (calculated, machine-learned potential, ±0.03 eV/atom)

K3Cu3Nb2Se8
Space group C2/c (No. 15), 64 atoms in the conventional cell
Cell: a = 24.079 Å, b = 5.682 Å, c = 14.770 Å, β = 122.03 °
K ×8 at 0.3130 0.9724 0.9101; neighbours 9 Se at 3.29–4.21 Å
K ×4 at 0.0000 0.0000 0.5000; neighbours 8 Se at 3.33–3.54 Å
Nb ×8 at 0.1269 0.7274 0.7810; neighbours 4 Se at 2.38–2.43 Å
Cu ×4 at 0.0000 0.7349 0.7500; neighbours 4 Se at 2.44 Å
Cu ×8 at 0.8763 0.2282 0.7195; neighbours 4 Se at 2.44–2.46 Å
Se ×8 at 0.0940 0.9685 0.8805; neighbours 1 Nb at 2.43 Å, 2 Cu at 2.44 Å, 3 K at 3.54–4.16 Å
Se ×8 at 0.0346 0.4877 0.6532; neighbours 1 Nb at 2.43 Å, 2 Cu at 2.44 Å, 2 K at 3.39–3.51 Å
Se ×8 at 0.1594 0.9784 0.6855; neighbours 1 Nb at 2.41 Å, 1 Cu at 2.45 Å, 4 K at 3.33–3.42 Å
Se ×8 at 0.2833 0.9795 0.6024; neighbours 1 Nb at 2.38 Å, 1 Cu at 2.44 Å, 4 K at 3.29–4.21 Å
Volume 428.3 Å³ per formula unit, formation energy -0.946 eV/atom

* * *

# Crystal structures (±0.7 kcal/mol per atom)

### KCu2NbSe4
Space group Ama2 (No. 40), 32 atoms in the conventional cell
Cell: a = 7.610 Å, b = 18.814 Å, c = 5.648 Å
K ×4 at 0.7500 0.8178 0.7440; neighbours 9 Se at 3.41–3.85 Å
Nb ×4 at 0.2500 0.8893 0.4998; neighbours 4 Se at 2.40–2.45 Å
Cu ×4 at 0.2500 0.8921 0.0001; neighbours 4 Se at 2.43 Å
Cu ×4 at 0.5000 0.0000 0.4792; neighbours 4 Se at 2.42 Å
Se ×4 at 0.2500 0.9965 0.7472; neighbours 3 Cu at 2.43 Å, 1 Nb at 2.45 Å, 1 K at 3.49 Å
Se ×8 at 0.4907 0.6090 0.7515; neighbours 1 Nb at 2.42 Å, 2 Cu at 2.42 Å, 2 K at 3.60–3.67 Å
Se ×4 at 0.7500 0.7137 0.2500; neighbours 1 Nb at 2.40 Å, 1 Cu at 2.44 Å, 4 K at 3.41–3.85 Å
Volume 202.2 Å³ per formula unit, formation energy -154 kcal/mol

### K2CuNbSe2
Space group P1 (No. 1), 24 atoms in the conventional cell
Cell: a = 5.380 Å, b = 8.936 Å, c = 14.979 Å, α = 83.25 °, β = 81.75 °, γ = 79.52 °
K ×1 at 0.1645 0.1496 0.3836; neighbours 6 Se at 3.26–3.93 Å
K ×1 at 0.3487 0.7075 0.4208; neighbours 4 Se at 3.09–3.26 Å
K ×1 at 0.6464 0.9599 0.6043; neighbours 5 Se at 3.25–3.81 Å
K ×1 at 0.7045 0.1346 0.1854; neighbours 6 Se at 3.08–3.70 Å
K ×1 at 0.8634 0.4855 0.5256; neighbours 5 Se at 3.31–3.96 Å
K ×1 at 0.2947 0.9901 0.0087; neighbours 6 Se at 3.25–3.87 Å
K ×1 at 0.0201 0.4688 0.9698; neighbours 5 Se at 3.27–3.45 Å
K ×1 at 0.9588 0.8724 0.8204; neighbours 6 Se at 3.25–4.19 Å
Nb ×1 at 0.7931 0.2858 0.7760; neighbours 2 Se at 2.45–2.51 Å, 2 Cu at 2.60–2.69 Å, 1 Nb at 2.63 Å
Nb ×1 at 0.4873 0.5501 0.7621; neighbours 2 Se at 2.44–2.51 Å, 1 Nb at 2.63 Å, 2 Cu at 2.68 Å
Nb ×1 at 0.8128 0.5190 0.2280; neighbours 1 Nb at 2.41 Å, 3 Se at 2.53–2.75 Å, 2 Cu at 2.65 Å
Nb ×1 at 0.9514 0.7496 0.2552; neighbours 1 Nb at 2.41 Å, 2 Se at 2.52–2.53 Å, 2 Cu at 2.56–2.65 Å
Cu ×1 at 0.3193 0.2972 0.7342; neighbours 1 Cu at 2.47 Å, 1 Se at 2.48 Å, 2 Nb at 2.68 Å
Cu ×1 at 0.9940 0.5315 0.7281; neighbours 1 Se at 2.40 Å, 1 Cu at 2.47 Å, 2 Nb at 2.60–2.68 Å
Cu ×1 at 0.2905 0.4950 0.2634; neighbours 2 Se at 2.42–2.52 Å, 2 Nb at 2.65–2.66 Å
Cu ×1 at 0.4249 0.7399 0.1963; neighbours 1 Se at 2.38 Å, 2 Nb at 2.56–2.65 Å
Se ×1 at 0.7565 0.1791 0.9349; neighbours 1 Nb at 2.45 Å, 5 K at 3.25–3.70 Å
Se ×1 at 0.4769 0.6851 0.8952; neighbours 1 Nb at 2.44 Å, 5 K at 3.25–3.45 Å
Se ×1 at 0.1637 0.3130 0.1687; neighbours 1 Cu at 2.52 Å, 1 Nb at 2.53 Å, 5 K at 3.08–3.87 Å
Se ×1 at 0.0793 0.1652 0.6473; neighbours 1 Cu at 2.48 Å, 1 Nb at 2.51 Å, 5 K at 3.28–3.93 Å
Se ×1 at 0.8099 0.7668 0.1009; neighbours 1 Cu at 2.38 Å, 2 Nb at 2.52–2.75 Å, 5 K at 3.42–4.19 Å
Se ×1 at 0.2663 0.6851 0.6316; neighbours 1 Cu at 2.40 Å, 1 Nb at 2.51 Å, 6 K at 3.11–3.81 Å
Se ×1 at 0.5891 0.3721 0.3673; neighbours 1 Cu at 2.42 Å, 1 Nb at 2.59 Å, 5 K at 3.19–3.57 Å
Se ×1 at 0.7840 0.8971 0.3920; neighbours 1 Nb at 2.53 Å, 7 K at 3.09–3.96 Å
Volume 174.4 Å³ per formula unit, formation energy -84 kcal/mol